## Isostructural J2Mo3O12, J = Nd, Sm, Eu, Gd and Dy, C2/c (No. 15) (calculated, machine-learned potential, ±3 kJ/mol per atom)

compound,a (Å),b (Å),c (Å),β (°),volume per formula unit (Å³),J–O distance (Å),energy of formation (kJ/mol)
Nd2Mo3O12,7.659,11.553,11.468,109.2,239.6,2.38,-4317
Sm2Mo3O12,7.610,11.462,11.404,109.3,234.7,2.36,-4314
Eu2Mo3O12,7.583,11.415,11.406,109.3,232.9,2.35,-4138
Gd2Mo3O12,7.569,11.380,11.349,109.4,230.5,2.34,-4320
Dy2Mo3O12,7.522,11.301,11.268,109.5,225.8,2.31,-4342